Relaxed crystal structures (calculated, ±1.2 kcal/mol per atom)

### Na2PdS2
Space group Cmc2_1 (No. 36), 20 atoms in the conventional cell
Cell: a = 3.527 Å, b = 10.271 Å, c = 10.820 Å
Na ×4 at 0.5000 0.4325 0.8774
Na ×4 at 0.0000 0.3274 0.5869
Pd ×4 at 0.5000 0.1346 0.7511
S ×4 at 0.0000 0.0464 0.6339
S ×4 at 0.0000 0.2210 0.8706
Volume 98.0 Å³ per formula unit, formation energy -113 kcal/mol

### Na2PdSe2
Space group Cmc2_1 (No. 36), 20 atoms in the conventional cell
Cell: a = 3.676 Å, b = 10.642 Å, c = 11.240 Å
Na ×4 at 0.0000 0.0638 0.6267
Na ×4 at 0.5000 0.1748 0.9074
Pd ×4 at 0.0000 0.3645 0.7485
Se ×4 at 0.5000 0.2774 0.6270
Se ×4 at 0.5000 0.4529 0.8684
Volume 109.9 Å³ per formula unit, formation energy -108 kcal/mol

### NaPd3Si2
Space group Imm2 (No. 44), 24 atoms in the conventional cell
Cell: a = 7.030 Å, b = 9.691 Å, c = 5.653 Å
Na ×2 at 0.5000 0.5000 0.4542
Na ×2 at 0.0000 0.5000 0.5188
Si ×4 at 0.0000 0.3099 0.0722
Si ×4 at 0.0000 0.8466 0.4405
Pd ×8 at 0.2013 0.7494 0.7457
Pd ×4 at 0.2160 0.5000 0.0018
Volume 96.3 Å³ per formula unit, formation energy -83 kcal/mol